Relaxed crystal structures (calculated, from a machine-learned potential, ±3 kJ/mol per atom)

### BaCa2MgSi2O8
Space group P-3m1 (No. 164), 14 atoms in the conventional cell
Cell: a = 5.407 Å, c = 6.753 Å
Ba ×1 at 0.0000 0.0000 0.5000; neighbours 12 O at 2.73–3.12 Å
Ca ×2 at 0.3333 0.6667 0.1536; neighbours 10 O at 2.24–2.71 Å
Mg ×1 at 0.0000 0.0000 0.0000; neighbours 6 O at 2.03 Å
Si ×2 at 0.3333 0.6667 0.7218; neighbours 4 O at 1.60–1.63 Å
O ×6 at 0.1752 0.8248 0.8229; neighbours 1 Si at 1.63 Å, 1 Mg at 2.03 Å, 3 Ca at 2.68–2.71 Å, 1 Ba at 2.73 Å
O ×2 at 0.3333 0.6667 0.4848; neighbours 1 Si at 1.60 Å, 1 Ca at 2.24 Å, 3 Ba at 3.12 Å
Volume 171.0 Å³ per formula unit, formation energy -4569 kJ/mol
Same arrangement of atoms: RbK2PrV2O8, RbK2TmV2O8, RbK2DyV2O8, RbK2SmV2O8

### Ba2Sr3CaMg2Si4O16
Space group Pm (No. 6), 28 atoms in the conventional cell
Cell: a = 6.934 Å, b = 5.450 Å, c = 9.436 Å, β = 90.00 °
Ba ×1 at 0.5002 0.5000 0.0001; neighbours 12 O at 2.77–3.15 Å
Ba ×1 at 0.5004 0.0000 0.4999; neighbours 12 O at 2.76–3.15 Å
Sr ×1 at 0.8412 0.0000 0.8333; neighbours 10 O at 2.35–2.77 Å
Sr ×1 at 0.1578 0.0000 0.1679; neighbours 10 O at 2.35–2.77 Å
Sr ×1 at 0.1579 0.5000 0.6655; neighbours 10 O at 2.35–2.77 Å
Ca ×1 at 0.8357 0.5000 0.3338; neighbours 10 O at 2.28–2.82 Å
Mg ×1 at 0.0000 0.5000 0.0014; neighbours 6 O at 2.06–2.08 Å
Mg ×1 at 0.0001 0.0000 0.4987; neighbours 6 O at 2.04–2.06 Å
Si ×1 at 0.2753 0.5000 0.3331; neighbours 4 O at 1.61–1.64 Å
Si ×1 at 0.2718 0.0000 0.8335; neighbours 4 O at 1.59–1.64 Å
Si ×1 at 0.7272 0.0000 0.1688; neighbours 4 O at 1.59–1.64 Å
Si ×1 at 0.7272 0.5000 0.6645; neighbours 4 O at 1.59–1.64 Å
O ×2 at 0.1788 0.2626 0.4121; neighbours 1 Si at 1.64 Å, 1 Mg at 2.06 Å, 2 Sr at 2.72 Å, 1 Ba at 2.78 Å, 1 Ca at 2.81 Å
O ×2 at 0.1769 0.7621 0.9130; neighbours 1 Si at 1.64 Å, 1 Mg at 2.06 Å, 3 Sr at 2.74–2.77 Å, 1 Ba at 2.78 Å
O ×1 at 0.1797 0.5000 0.1748; neighbours 1 Si at 1.63 Å, 1 Mg at 2.06 Å, 2 Sr at 2.73 Å, 1 Ba at 2.77 Å, 1 Ca at 2.82 Å
O ×1 at 0.1762 0.0000 0.6749; neighbours 1 Si at 1.64 Å, 1 Mg at 2.06 Å, 3 Sr at 2.73–2.76 Å, 1 Ba at 2.79 Å
O ×2 at 0.8225 0.2398 0.0908; neighbours 1 Si at 1.64 Å, 1 Mg at 2.06 Å, 1 Ca at 2.70 Å, 2 Sr at 2.76 Å, 1 Ba at 2.78 Å
O ×2 at 0.8221 0.7364 0.5837; neighbours 1 Si at 1.64 Å, 1 Mg at 2.06 Å, 1 Ca at 2.69 Å, 2 Sr at 2.76 Å, 1 Ba at 2.77 Å
O ×1 at 0.8220 0.0000 0.3271; neighbours 1 Si at 1.63 Å, 1 Mg at 2.04 Å, 2 Ca at 2.73 Å, 1 Ba at 2.76 Å, 1 Sr at 2.77 Å
O ×1 at 0.8226 0.5000 0.8237; neighbours 1 Si at 1.64 Å, 1 Mg at 2.08 Å, 3 Sr at 2.73–2.76 Å, 1 Ba at 2.79 Å
O ×1 at 0.5075 0.5000 0.3334; neighbours 1 Si at 1.61 Å, 1 Ca at 2.28 Å, 3 Ba at 3.15 Å
O ×1 at 0.5018 0.0000 0.8332; neighbours 1 Si at 1.59 Å, 1 Sr at 2.35 Å, 3 Ba at 3.14 Å
O ×1 at 0.4974 0.0000 0.1673; neighbours 1 Si at 1.59 Å, 1 Sr at 2.35 Å, 3 Ba at 3.14 Å
O ×1 at 0.4974 0.5000 0.6660; neighbours 1 Si at 1.59 Å, 1 Sr at 2.35 Å, 3 Ba at 3.14 Å
Volume 356.6 Å³ per formula unit, formation energy -9179 kJ/mol

### Ba2Sr3CaMg2Si4O16
Space group P3m1 (No. 156), 28 atoms in the conventional cell
Cell: a = 5.451 Å, c = 13.856 Å
Ba ×1 at 0.6667 0.3333 0.2514; neighbours 12 O at 2.75–3.15 Å
Ba ×1 at 0.6667 0.3333 0.7489; neighbours 12 O at 2.79–3.15 Å
Sr ×1 at 0.0000 0.0000 0.9209; neighbours 10 O at 2.38–2.80 Å
Sr ×1 at 0.3333 0.6667 0.0798; neighbours 10 O at 2.33–2.77 Å
Sr ×1 at 0.3333 0.6667 0.5778; neighbours 10 O at 2.37–2.76 Å
Ca ×1 at 0.0000 0.0000 0.4187; neighbours 10 O at 2.26–2.76 Å
Mg ×1 at 0.6667 0.3333 0.0017; neighbours 6 O at 2.07 Å
Mg ×1 at 0.6667 0.3333 0.4983; neighbours 6 O at 2.05 Å
Si ×1 at 0.0000 0.0000 0.1399; neighbours 4 O at 1.61–1.64 Å
Si ×1 at 0.0000 0.0000 0.6338; neighbours 4 O at 1.60–1.63 Å
Si ×1 at 0.3333 0.6667 0.3630; neighbours 4 O at 1.59–1.64 Å
Si ×1 at 0.3333 0.6667 0.8640; neighbours 4 O at 1.59–1.64 Å
O ×1 at 0.0000 0.0000 0.2558; neighbours 1 Si at 1.61 Å, 1 Ca at 2.26 Å, 3 Ba at 3.15 Å
O ×1 at 0.0000 0.0000 0.7492; neighbours 1 Si at 1.60 Å, 1 Sr at 2.38 Å, 3 Ba at 3.15 Å
O ×1 at 0.3333 0.6667 0.2482; neighbours 1 Si at 1.59 Å, 1 Sr at 2.33 Å, 3 Ba at 3.15 Å
O ×1 at 0.3333 0.6667 0.7490; neighbours 1 Si at 1.59 Å, 1 Sr at 2.37 Å, 3 Ba at 3.15 Å
O ×3 at 0.8416 0.1584 0.0915; neighbours 1 Si at 1.64 Å, 1 Mg at 2.07 Å, 3 Sr at 2.73–2.80 Å, 1 Ba at 2.76 Å
O ×3 at 0.8417 0.1583 0.5861; neighbours 1 Si at 1.63 Å, 1 Mg at 2.05 Å, 2 Sr at 2.73 Å, 1 Ca at 2.76 Å, 1 Ba at 2.80 Å
O ×3 at 0.4919 0.5081 0.4105; neighbours 1 Si at 1.64 Å, 1 Mg at 2.05 Å, 2 Ca at 2.73 Å, 1 Ba at 2.75 Å, 1 Sr at 2.76 Å
O ×3 at 0.4921 0.5079 0.9118; neighbours 1 Si at 1.64 Å, 1 Mg at 2.07 Å, 3 Sr at 2.73–2.77 Å, 1 Ba at 2.79 Å
Volume 356.5 Å³ per formula unit, formation energy -9180 kJ/mol

### BaCaNdMnO6
Space group F-43m (No. 216), 40 atoms in the conventional cell
Cell: a = 8.127 Å
Ba ×4 at 0.2500 0.7500 0.2500; neighbours 12 O at 2.88 Å
Ca ×4 at 0.2500 0.7500 0.7500; neighbours 12 O at 2.88 Å
Nd ×4 at 0.0000 0.5000 0.0000; neighbours 6 O at 2.17 Å
Mn ×4 at 0.0000 0.0000 0.0000; neighbours 6 O at 1.89 Å
O ×24 at 0.7332 0.5000 0.0000; neighbours 1 Mn at 1.89 Å, 1 Nd at 2.17 Å, 2 Ca at 2.88 Å, 2 Ba at 2.88 Å
Volume 134.2 Å³ per formula unit, formation energy -2627 kJ/mol
Same arrangement of atoms: KEuMnBiO6, NaPrDyFeO6, LiBaPrTeO6, KSrGdWO6

---

Relaxed crystal structures (±0.03 eV per atom)

Ba2CaMn2P4O14
Space group P-1 (No. 2), 23 atoms in the conventional cell
Cell: a = 5.382 Å, b = 7.567 Å, c = 10.008 Å, α = 80.46 °, β = 76.57 °, γ = 88.68 °
Ba ×2 at 0.1081 0.0871 0.2030
Ca ×1 at 0.5000 0.0000 0.5000
Mn ×2 at 0.1676 0.6051 0.0838
P ×2 at 0.6221 0.7980 0.1807
P ×2 at 0.5972 0.4131 0.2399
O ×2 at 0.6312 0.5993 0.8247
O ×2 at 0.6045 0.2761 0.3628
O ×2 at 0.1545 0.5877 0.8759
O ×2 at 0.5930 0.6087 0.2830
O ×2 at 0.1060 0.1903 0.9093
O ×2 at 0.5765 0.1961 0.9059
O ×2 at 0.4206 0.0572 0.7300
Volume 390.9 Å³ per formula unit, formation energy −61.28 eV per formula unit

---

BaSrCaMnO6
Space group F-43m (No. 216), 40 atoms in the conventional cell
Cell: a = 8.128 Å
Ba ×4 at 0.7500 0.7500 0.7500
Sr ×4 at 0.7500 0.2500 0.7500
Ca ×4 at 0.0000 0.0000 0.0000
Mn ×4 at 0.0000 0.0000 0.5000
O ×24 at 0.7735 0.0000 0.5000
Volume 134.3 Å³ per formula unit, formation energy −23.97 eV per formula unit
Same arrangement of atoms: BaInZrNbO6, BaNdDyFeO6, NaSrPrBiO6, NaEuDySbO6